Crystal structures of As12S13 (calculated, ±4 kcal/mol)

1) P1, 675.9 Å³ per formula unit, energy above the lowest 4.2 kcal/mol
   As: 0 to 3 S at 2.06–2.35 Å, 0 to 3 As at 2.42–2.54 Å
   S: 0 to 1 S at 2.04–2.08 Å, 1 to 2 As at 2.06–2.35 Å

2) P1, 678.6 Å³ per formula unit, energy above the lowest 0.0 kcal/mol
   As: 0 to 3 S at 2.23–2.32 Å, 0 to 3 As at 2.42–2.55 Å
   S: 0 to 1 S at 2.04–2.08 Å, 1 to 2 As at 2.23–2.32 Å

Crystal structures of As2O3 (±0.8 kcal/mol)

a) P2_1/c, 75.6 Å³ per formula unit, relative energy 102.1 kcal/mol; a = 5.490 Å, b = 6.832 Å, c = 8.535 Å, β = 109.2 °
   As: 2 O at 1.80–1.91 Å, 1 As at 2.48 Å
   O: 0 to 1 O at 1.48 Å, 1 to 2 As at 1.80–1.91 Å

b) Fd-3m, 82.2 Å³ per formula unit, relative energy 0.0 kcal/mol; a = 10.955 Å
   As: 3 O at 1.79 Å
   O: 2 As at 1.79 Å

c) P2_1, 80.0 Å³ per formula unit, relative energy 1.1 kcal/mol; a = 8.033 Å, b = 4.524 Å, c = 8.981 Å, β = 101.3 °
   As: 3 O at 1.77–1.80 Å
   O: 2 As at 1.77–1.80 Å

Crystal structures of As2O5 (±5 kJ/mol)

a) P4_32_12, 83.9 Å³ per formula unit, relative energy 0.1 kJ/mol; a = 8.539 Å, c = 4.603 Å
   As (0.098, 0.098, 0.500): 6 O at 1.78–1.84 Å
   As (0.716, 0.716, 0.500): 4 O at 1.67–1.69 Å
   O (0.255, 0.476, 0.076): 2 As at 1.69–1.82 Å
   O (0.845, 0.736, 0.230): 2 As at 1.67–1.84 Å
   O (0.945, 0.055, 0.750): 2 As at 1.78 Å

b) P2_12_12_1, 83.5 Å³ per formula unit, relative energy 0.0 kJ/mol; a = 4.616 Å, b = 8.372 Å, c = 8.644 Å
   As (0.388, 0.032, 0.216): 4 O at 1.66–1.69 Å
   As (0.379, 0.653, 0.598): 6 O at 1.77–1.84 Å
   O (0.548, 0.505, 0.474): 2 As at 1.69–1.82 Å
   O (0.716, 0.722, 0.252): 2 As at 1.69–1.83 Å
   O (0.410, 0.318, 0.964): 2 As at 1.77 Å
   O (0.648, 0.613, 0.750): 2 As at 1.66–1.84 Å
   O (0.184, 0.479, 0.673): 2 As at 1.67–1.83 Å

c) P4_12_12, 83.9 Å³ per formula unit, relative energy 0.1 kJ/mol; a = 8.539 Å, c = 4.603 Å
   As (0.598, 0.598, 0.500): 6 O at 1.78–1.84 Å
   As (0.216, 0.216, 0.500): 4 O at 1.67–1.69 Å
   O (0.976, 0.755, 0.076): 2 As at 1.69–1.82 Å
   O (0.236, 0.345, 0.230): 2 As at 1.67–1.84 Å
   O (0.555, 0.445, 0.750): 2 As at 1.78 Å

Crystal structures of As2S3 (±0.8 kcal/mol)

a) P-1, 119.5 Å³ per formula unit, relative energy 0.6 kcal/mol; a = 5.741 Å, b = 8.634 Å, c = 10.148 Å, α = 78.3 °, β = 76.3 °, γ = 89.9 °
   As: 3 S at 2.25–2.27 Å
   S: 2 As at 2.25–2.27 Å
b) P2_1/c, 114.4 Å³ per formula unit, relative energy 0.0 kcal/mol; a = 4.218 Å, b = 9.506 Å, c = 12.131 Å, β = 109.8 °
   As: 3 S at 2.25–2.29 Å
   S: 2 As at 2.25–2.29 Å